# Polymorphs of Li2Ni3BiO8 (computed, from a machine-learned potential, ±9 kJ/mol)

A) P4_332, 144.7 Å³ per formula unit, energy above the lowest 12.2 kJ/mol
   Li: 4 O at 1.98 Å
   Ni: 6 O at 1.91–2.04 Å
   Bi: 6 O at 2.10 Å
   O: 2 Ni at 1.91–2.04 Å, 1 Li at 1.98 Å, 1 Bi at 2.10 Å
   O: 3 Ni at 1.92 Å, 1 Li at 1.98 Å
B) R-3, 146.7 Å³ per formula unit, energy above the lowest 0.0 kJ/mol
   Li: 4 O at 1.91–2.25 Å
   Ni: 6 O at 1.89–2.12 Å
   Bi: 6 O at 2.09 Å
   O: 2 Ni at 1.89–2.12 Å, 1 Li at 1.91 Å, 1 Bi at 2.09 Å
   O: 3 Ni at 1.90 Å, 1 Li at 2.25 Å

# Polymorphs of Li2Ni3FeO8 (±7 meV/atom)

a) C2/m, 132.6 Å³ per formula unit, energy above the lowest 3 meV/atom; a = 10.016 Å, b = 5.617 Å, c = 5.710 Å, β = 124.4 °
   Li: 4 O at 1.89–2.03 Å
   Fe: 6 O at 2.00–2.02 Å
   Ni: 6 O at 1.87–2.08 Å
   O: 2 to 3 Ni at 1.87–2.08 Å, 1 Li at 1.89–2.03 Å, 0 to 1 Fe at 2.00–2.02 Å
b) C2/m, 133.6 Å³ per formula unit, energy above the lowest 29 meV/atom; a = 9.980 Å, b = 5.636 Å, c = 5.815 Å, β = 125.2 °
   Li: 6 O at 2.00–2.17 Å
   Fe: 6 O at 2.00–2.03 Å
   Ni: 6 O at 1.87–2.10 Å
   O: 2 to 3 Ni at 1.87–2.10 Å, 1 to 2 Li at 2.00–2.17 Å, 0 to 1 Fe at 2.00–2.03 Å
c) P1, 131.2 Å³ per formula unit, energy above the lowest 0 meV/atom; a = 8.013 Å, b = 8.033 Å, c = 8.155 Å, α = 90.0 °, β = 89.7 °, γ = 89.9 °
   Li: 4 O at 1.87–1.99 Å
   Fe: 6 O at 1.83–2.07 Å
   Ni: 6 O at 1.85–2.07 Å
   O: 2 to 3 Ni at 1.85–2.07 Å, 1 Li at 1.87–1.99 Å, 0 to 1 Fe at 1.83–2.07 Å
d) C2/m, 132.1 Å³ per formula unit, energy above the lowest 59 meV/atom; a = 9.961 Å, b = 5.579 Å, c = 5.750 Å, β = 124.2 °
   Li: 6 O at 2.05–2.14 Å
   Fe: 6 O at 1.86 Å
   Ni: 6 O at 1.87–2.09 Å
   O: 2 to 3 Ni at 1.87–2.09 Å, 1 to 2 Li at 2.05–2.14 Å, 0 to 1 Fe at 1.86 Å
e) Cmc2_1, 127.6 Å³ per formula unit, energy above the lowest 22 meV/atom; a = 5.602 Å, b = 9.884 Å, c = 9.220 Å
   Li: 4 O at 1.73–2.01 Å
   Fe: 6 O at 1.95–2.10 Å
   Ni: 6 O at 1.84–1.99 Å
   O: 1 Li at 1.73–2.01 Å, 2 to 3 Ni at 1.84–1.99 Å, 0 to 1 Fe at 1.95–2.10 Å

# Polymorphs of Li2Ni3MnO8

1) C2/m, 131.9 Å³ per formula unit, relative energy 48 meV/atom; a = 9.796 Å, b = 5.662 Å, c = 5.771 Å, β = 124.5 °
   Li: 6 O at 2.05–2.15 Å
   Mn: 6 O at 1.91–1.93 Å
   Ni: 6 O at 1.87–2.01 Å
   O: 2 to 3 Ni at 1.87–2.01 Å, 1 to 2 Li at 2.05–2.15 Å, 0 to 1 Mn at 1.91–1.93 Å

2) P1, 130.2 Å³ per formula unit, relative energy 4 meV/atom; a = 7.957 Å, b = 8.057 Å, c = 8.125 Å, α = 89.9 °, β = 90.0 °, γ = 89.8 °
   Li: 4 O at 1.88–1.97 Å
   Mn: 6 O at 1.85–1.93 Å
   Ni: 6 O at 1.85–2.08 Å
   O: 2 to 3 Ni at 1.85–2.08 Å, 0 to 1 Mn at 1.85–1.93 Å, 1 Li at 1.88–1.97 Å

3) C2/m, 130.2 Å³ per formula unit, relative energy 0 meV/atom; a = 10.028 Å, b = 5.584 Å, c = 5.596 Å, β = 123.8 °
   Li: 4 O at 1.90–1.96 Å
   Mn: 6 O at 1.88–1.91 Å
   Ni: 6 O at 1.87–2.07 Å
   O: 2 to 3 Ni at 1.87–2.07 Å, 1 Li at 1.90–1.96 Å, 0 to 1 Mn at 1.88–1.91 Å